Relaxed crystal structures (calculated, ±0.7 kcal/mol per atom)

### BaMgF4
Space group Cmcm (No. 63), 24 atoms in the conventional cell
Cell: a = 4.132 Å, b = 14.164 Å, c = 5.720 Å
Ba ×4 at 0.0000 0.8562 0.2500; neighbours 13 F at 2.62–3.23 Å
Mg ×4 at 0.5000 0.9086 0.7500; neighbours 6 F at 1.92–2.07 Å
F ×8 at 0.5000 0.8131 0.5113; neighbours 1 Mg at 1.92 Å, 3 Ba at 2.62–2.76 Å
F ×4 at 0.0000 0.5000 0.5000; neighbours 2 Mg at 1.93 Å, 4 Ba at 3.23 Å
F ×4 at 0.0000 0.9161 0.7500; neighbours 2 Mg at 2.07 Å, 3 Ba at 2.98–3.22 Å
Volume 83.7 Å³ per formula unit, formation energy -559 kcal/mol

### BaMgF4
Space group Cmc2_1 (No. 36), 24 atoms in the conventional cell
Cell: a = 4.103 Å, b = 14.404 Å, c = 5.785 Å
Ba ×4 at 0.0000 0.3517 0.1512; neighbours 11 F at 2.60–3.32 Å
Mg ×4 at 0.0000 0.0855 0.1893; neighbours 6 F at 1.93–2.05 Å
F ×4 at 0.5000 0.0784 0.1987; neighbours 2 Mg at 2.05 Å, 3 Ba at 2.80–3.32 Å
F ×4 at 0.0000 0.1962 0.3851; neighbours 1 Mg at 1.96 Å, 3 Ba at 2.62–2.66 Å
F ×4 at 0.5000 0.4744 0.0012; neighbours 2 Mg at 1.93–2.00 Å, 2 Ba at 2.84 Å
F ×4 at 0.5000 0.3338 0.4239; neighbours 1 Mg at 1.93 Å, 3 Ba at 2.60–2.98 Å
Volume 85.5 Å³ per formula unit, formation energy -560 kcal/mol

### Ba2Mg3F10
Space group C2/m (No. 12), 60 atoms in the conventional cell
Cell: a = 18.369 Å, b = 5.898 Å, c = 7.747 Å, β = 112.02 °
Ba ×4 at 0.7827 0.5000 0.1849; neighbours 13 F at 2.59–3.43 Å
Ba ×4 at 0.8858 0.5000 0.7797; neighbours 12 F at 2.70–3.01 Å
Mg ×4 at 0.5739 0.5000 0.9541; neighbours 6 F at 1.92–2.10 Å
Mg ×4 at 0.6772 0.5000 0.5159; neighbours 6 F at 1.93–2.02 Å
Mg ×4 at 0.0000 0.7464 0.5000; neighbours 6 F at 1.96–1.99 Å
F ×8 at 0.6108 0.2467 0.5257; neighbours 2 Mg at 1.95–1.97 Å, 2 Ba at 2.77–2.80 Å
F ×8 at 0.6482 0.2619 0.9742; neighbours 1 Mg at 1.92 Å, 3 Ba at 2.59–2.78 Å
F ×4 at 0.5221 0.5000 0.6820; neighbours 3 Mg at 1.96–1.99 Å
F ×4 at 0.6337 0.5000 0.2436; neighbours 2 Mg at 1.96–2.10 Å, 3 Ba at 2.94–2.97 Å
F ×4 at 0.7365 0.5000 0.7803; neighbours 1 Mg at 1.93 Å, 4 Ba at 2.74–2.99 Å
F ×4 at 0.5170 0.0000 0.6801; neighbours 2 Mg at 1.96 Å, 2 Ba at 2.79–3.43 Å
F ×4 at 0.0000 0.7804 0.0000; neighbours 2 Mg at 2.00 Å, 2 Ba at 2.71 Å
F ×4 at 0.7500 0.2500 0.5000; neighbours 2 Mg at 2.02 Å, 4 Ba at 3.01–3.10 Å
Volume 194.5 Å³ per formula unit, formation energy -1392 kcal/mol

### Ba6Mg7F26
Space group Immm (No. 71), 78 atoms in the conventional cell
Cell: a = 5.795 Å, b = 12.052 Å, c = 14.984 Å
Ba ×4 at 0.5000 0.0000 0.1467; neighbours 12 F at 2.65–2.96 Å
Ba ×8 at 0.0000 0.7396 0.1489; neighbours 13 F at 2.58–3.37 Å
Mg ×4 at 0.7532 0.5000 0.0000; neighbours 6 F at 1.95–1.98 Å
Mg ×4 at 0.5000 0.7676 0.0000; neighbours 6 F at 1.91–2.05 Å
Mg ×4 at 0.0000 0.0000 0.7208; neighbours 6 F at 1.95–2.24 Å
Mg ×2 at 0.0000 0.0000 0.0000; neighbours 6 F at 1.95–1.98 Å
F ×16 at 0.7677 0.8864 0.7424; neighbours 1 Mg at 1.95 Å, 3 Ba at 2.58–2.76 Å
F ×8 at 0.2496 0.1122 0.0000; neighbours 2 Mg at 1.98–2.05 Å, 4 Ba at 2.96–3.20 Å
F ×8 at 0.2432 0.3366 0.0000; neighbours 2 Mg at 1.95–1.97 Å, 2 Ba at 2.79 Å
F ×4 at 0.0000 0.0000 0.4109; neighbours 3 Mg at 1.97 Å
F ×4 at 0.0000 0.0000 0.1299; neighbours 2 Mg at 1.95–2.24 Å, 4 Ba at 2.91–3.15 Å
F ×4 at 0.5000 0.0000 0.4114; neighbours 2 Mg at 1.95 Å, 2 Ba at 3.03 Å
F ×8 at 0.5000 0.2194 0.1271; neighbours 1 Mg at 1.91 Å, 4 Ba at 2.66–3.37 Å
Volume 523.2 Å³ per formula unit, formation energy -3633 kcal/mol